Crystal structures of Li2CoTi4P4O20 (calculated, ±20 kJ/mol)

1) P-1, 339.1 Å³ per formula unit, energy above the lowest 1.2 kJ/mol
   Li: 6 O at 2.01–2.19 Å
   Ti: 6 O at 1.68–2.31 Å
   Co: 6 O at 2.05–2.17 Å
   P: 4 O at 1.52–1.57 Å
   O: 0 to 1 P at 1.52–1.57 Å, 1 to 2 Ti at 1.68–2.31 Å, 0 to 1 Co at 2.05–2.17 Å, 0 to 1 Li at 2.01–2.19 Å

2) P2_1/c, 339.1 Å³ per formula unit, energy above the lowest 0.0 kJ/mol
   Li: 6 O at 2.02–2.31 Å
   Ti: 6 O at 1.67–2.30 Å
   Co: 6 O at 2.05–2.18 Å
   P: 4 O at 1.52–1.56 Å
   O: 0 to 1 P at 1.52–1.56 Å, 1 to 2 Ti at 1.67–2.30 Å, 0 to 1 Li at 2.02–2.31 Å, 0 to 1 Co at 2.05–2.18 Å

Crystal structures of Mg14CoTiO16 (±5 kcal/mol)

A) Pmmm, 297.6 Å³ per formula unit, energy above the lowest 0.0 kcal/mol
   Mg: 6 O at 2.01–2.18 Å
   Ti: 6 O at 1.96–2.11 Å
   Co: 6 O at 2.10–2.24 Å
   O: 4 to 6 Mg at 2.01–2.18 Å, 0 to 2 Co at 2.10–2.24 Å, 0 to 2 Ti at 1.96–2.11 Å
B) P4/mmm, 297.4 Å³ per formula unit, energy above the lowest 7.0 kcal/mol
   Mg: 6 O at 2.00–2.16 Å
   Ti: 6 O at 2.06–2.10 Å
   Co: 6 O at 2.10–2.21 Å
   O: 4 to 6 Mg at 2.00–2.16 Å, 0 to 2 Co at 2.10–2.21 Å, 0 to 2 Ti at 2.06–2.10 Å

Crystal structures of MgCo3TiO8 (±7 meV/atom)

1) R-3m, 132.1 Å³ per formula unit, energy above the lowest 0 meV/atom
   Mg: 6 O at 2.09 Å
   Ti: 6 O at 1.97 Å
   Co: 6 O at 1.86–1.91 Å
   O: 2 to 3 Co at 1.86–1.91 Å, 0 to 1 Ti at 1.97 Å, 0 to 1 Mg at 2.09 Å
2) Cm, 133.1 Å³ per formula unit, energy above the lowest 78 meV/atom
   Mg: 6 O at 2.04–2.21 Å
   Ti: 6 O at 1.83–2.10 Å, 4 Co at 2.76–2.80 Å
   Co: 6 O at 1.82–1.96 Å, 1 to 2 Ti at 2.76–2.80 Å
   O: 2 to 3 Co at 1.82–1.96 Å, 0 to 1 Ti at 1.83–2.10 Å, 0 to 1 Mg at 2.04–2.21 Å
3) Cm, 133.2 Å³ per formula unit, energy above the lowest 60 meV/atom
   Mg: 6 O at 2.07–2.20 Å
   Ti: 6 O at 1.83–2.08 Å
   Co: 6 O at 1.83–1.96 Å
   O: 2 to 3 Co at 1.83–1.96 Å, 0 to 1 Ti at 1.83–2.08 Å, 0 to 1 Mg at 2.07–2.20 Å

Crystal structures of MgCo5TiO12 (±3 kcal/mol)

a) P1, 190.2 Å³ per formula unit, energy above the lowest 0.0 kcal/mol
   Mg: 6 O at 2.10 Å
   Ti: 6 O at 1.90–2.00 Å
   Co: 6 O at 1.84–1.95 Å
   O: 2 to 3 Co at 1.84–1.95 Å, 0 to 1 Ti at 1.90–2.00 Å, 0 to 1 Mg at 2.10 Å

b) P1, 188.3 Å³ per formula unit, energy above the lowest 0.2 kcal/mol
   Mg: 6 O at 2.08–2.14 Å
   Ti: 6 O at 1.86–2.07 Å, 2 Co at 2.80 Å
   Co: 6 O at 1.84–1.93 Å, 0 to 1 Ti at 2.80 Å
   O: 2 to 3 Co at 1.84–1.93 Å, 0 to 1 Ti at 1.86–2.07 Å, 0 to 1 Mg at 2.08–2.14 Å